Relaxed crystal structure (computed, machine-learned potential, ±3 kJ/mol per atom)

CaMn12O24
Space group P1 (No. 1), 74 atoms in the conventional cell
Cell: a = 5.713 Å, b = 9.479 Å, c = 13.641 Å, α = 89.09 °, β = 89.99 °, γ = 89.99 °
Ca: neighbours 7 to 9 O at 2.04–3.07 Å
Mn: neighbours 6 O at 1.81–2.14 Å, 0 to 1 Mn at 2.79–2.82 Å
O: neighbours 3 Mn at 1.81–2.14 Å, 0 to 1 Ca at 2.04–3.07 Å
Volume 369.3 Å³ per formula unit, formation energy -6823 kJ/mol